## Relaxed crystal structures (computed, from a machine-learned potential, ±0.7 kcal/mol per atom)

CsCuBr3
Space group C222_1 (No. 20), 40 atoms in the conventional cell
Cell: a = 7.555 Å, b = 12.621 Å, c = 12.508 Å
Cs ×4 at 0.0205 0.0000 0.5000; neighbours 12 Br at 3.59–4.01 Å
Cs ×4 at 0.5000 0.8221 0.2500; neighbours 12 Br at 3.68–3.89 Å
Cu ×8 at 0.5124 0.8453 0.6228; neighbours 6 Br at 2.36–3.07 Å
Br ×8 at 0.7020 0.7649 0.9877; neighbours 2 Cu at 2.36–3.07 Å, 4 Cs at 3.64–3.89 Å
Br ×4 at 0.4855 0.0000 0.0000; neighbours 2 Cu at 2.48 Å, 4 Cs at 3.73–3.85 Å
Br ×4 at 0.5000 0.6926 0.7500; neighbours 2 Cu at 2.50 Å, 4 Cs at 3.78–3.96 Å
Br ×8 at 0.2552 0.9271 0.7777; neighbours 2 Cu at 2.39–2.93 Å, 4 Cs at 3.59–4.01 Å
Volume 149.1 Å³ per formula unit, formation energy -129 kcal/mol

---

Cs2CuInBr6
Space group Fm-3m (No. 225), 40 atoms in the conventional cell
Cell: a = 10.662 Å
Cs ×8 at 0.2500 0.2500 0.2500; neighbours 12 Br at 3.77 Å
In ×4 at 0.5000 0.0000 0.0000; neighbours 6 Br at 2.67 Å
Cu ×4 at 0.0000 0.0000 0.0000; neighbours 6 Br at 2.66 Å
Br ×24 at 0.7502 0.0000 0.0000; neighbours 1 Cu at 2.66 Å, 1 In at 2.67 Å, 4 Cs at 3.77 Å
Volume 303.0 Å³ per formula unit, formation energy -313 kcal/mol